## Crystal structures of CrN (computed, ±0.3 kcal/mol)

A) Fm-3m, 17.6 Å³ per formula unit, energy above the lowest 0.0 kcal/mol; a = 4.132 Å
   Cr (0.000, 0.500, 0.500): 6 N at 2.07 Å
   N (0.000, 0.500, 0.000): 6 Cr at 2.07 Å
B) P-6m2, 16.2 Å³ per formula unit, energy above the lowest 5.5 kcal/mol; a = 2.689 Å, c = 2.591 Å
   Cr (0.333, 0.667, 0.500): 6 N at 2.02 Å, 2 Cr at 2.59 Å
   N (0.000, 0.000, 0.000): 6 Cr at 2.02 Å
C) Pm-3m, 15.7 Å³ per formula unit, energy above the lowest 35.4 kcal/mol; a = 2.503 Å
   Cr (0.500, 0.500, 0.500): 8 N at 2.17 Å, 6 Cr at 2.50 Å
   N (0.000, 0.000, 0.000): 8 Cr at 2.17 Å

* * *

## Crystal structures of CrN2 (±0.5 kcal/mol)

a) Cc, 40.5 Å³ per formula unit, relative energy 32.8 kcal/mol
   Cr: 2 to 4 N at 1.63–2.17 Å, 0 to 2 Cr at 2.41–2.50 Å
   N: 1 to 2 Cr at 1.63–2.17 Å, 0 to 1 N at 1.12–1.29 Å
b) P1, 39.0 Å³ per formula unit, relative energy 31.6 kcal/mol
   Cr: 4 to 5 N at 1.58–2.27 Å, 0 to 1 Cr at 2.61 Å
   N: 2 to 3 Cr at 1.58–2.27 Å, 0 to 1 N at 1.25 Å
c) Cm, 39.8 Å³ per formula unit, relative energy 23.7 kcal/mol
   Cr: 4 to 5 N at 1.63–2.07 Å, 0 to 2 Cr at 2.59 Å
   N: 0 to 1 N at 1.16 Å, 1 to 3 Cr at 1.63–2.07 Å
d) R-3m, 36.9 Å³ per formula unit, relative energy 0.0 kcal/mol
   Cr: 4 to 5 N at 1.79–2.14 Å, 4 to 5 Cr at 2.44–2.60 Å
   N: 0 to 4 Cr at 1.79–2.14 Å, 0 to 1 N at 1.10 Å

* * *

## Crystal structures of CrN2O4 (±1.1 kcal/mol)

1) P1, 110.6 Å³ per formula unit, energy above the lowest 2.7 kcal/mol; a = 5.653 Å, b = 6.396 Å, c = 6.910 Å, α = 88.6 °, β = 75.6 °, γ = 66.6 °
   Cr: 3 O at 1.58–1.87 Å, 1 N at 1.72–2.06 Å
   N: 1 O at 1.14–1.18 Å, 0 to 1 Cr at 1.72–2.06 Å
   O: 0 to 1 N at 1.14–1.18 Å, 0 to 2 Cr at 1.58–1.87 Å
2) P1, 99.1 Å³ per formula unit, energy above the lowest 0.0 kcal/mol; a = 4.836 Å, b = 5.504 Å, c = 8.328 Å, α = 77.8 °, β = 77.0 °, γ = 67.9 °
   Cr: 3 to 4 O at 1.59–2.01 Å, 1 to 2 N at 1.54–2.13 Å
   N: 0 to 2 O at 1.14–1.28 Å, 0 to 1 Cr at 1.54–2.13 Å
   O: 0 to 1 N at 1.14–1.28 Å, 0 to 2 Cr at 1.59–2.01 Å
3) P1, 102.9 Å³ per formula unit, energy above the lowest 2.2 kcal/mol; a = 5.072 Å, b = 6.177 Å, c = 7.367 Å, α = 75.2 °, β = 85.6 °, γ = 67.4 °
   Cr: 3 to 4 O at 1.57–2.14 Å, 1 to 2 N at 1.71–2.15 Å
   N: 1 to 2 O at 1.15–1.27 Å, 0 to 1 Cr at 1.71–2.15 Å
   O: 0 to 1 N at 1.15–1.27 Å, 0 to 2 Cr at 1.57–2.14 Å
4) P-1, 100.8 Å³ per formula unit, energy above the lowest 23.7 kcal/mol; a = 5.146 Å, b = 5.217 Å, c = 7.892 Å, α = 78.9 °, β = 78.8 °, γ = 79.4 °
   Cr: 4 O at 1.59–2.10 Å, 1 N at 1.95 Å
   N: 1 O at 1.15–1.35 Å, 0 to 1 N at 1.46 Å, 0 to 1 Cr at 1.95 Å
   O: 0 to 1 N at 1.15–1.35 Å, 1 Cr at 1.59–2.10 Å

* * *

## Crystal structures of CrNi2 (±0.5 kcal/mol)

1) Fd-3m, 35.5 Å³ per formula unit, relative energy 8.8 kcal/mol; a = 6.575 Å; origin choice 2
   Cr (0.125, 0.625, 0.625): 12 Ni at 2.73 Å, 4 Cr at 2.85 Å
   Ni (0.750, 0.750, 0.500): 6 Ni at 2.32 Å, 6 Cr at 2.73 Å
2) Immm, 32.8 Å³ per formula unit, relative energy 0.0 kcal/mol; a = 2.473 Å, b = 3.576 Å, c = 7.407 Å
   Cr (0.000, 0.000, 0.000): 10 Ni at 2.47–2.50 Å, 2 Cr at 2.47 Å
   Ni (0.000, 0.000, 0.667): 5 Cr at 2.47–2.50 Å, 7 Ni at 2.47–2.50 Å